# Crystal structures (computed, from a machine-learned potential, ±0.05 eV per atom)

### TiRuSi
Space group Ima2 (No. 46), 36 atoms in the conventional cell
Cell: a = 7.023 Å, b = 11.129 Å, c = 6.464 Å
Ti ×4 at 0.2500 0.4956 0.5841
Ti ×4 at 0.2500 0.2220 0.7291
Ti ×4 at 0.7500 0.1956 0.7049
Si ×4 at 0.2500 0.0305 0.4924
Si ×8 at 0.9927 0.1676 0.0056
Ru ×4 at 0.0000 0.5000 0.2536
Ru ×8 at 0.5347 0.3737 0.8768
Volume 42.1 Å³ per formula unit, formation energy -2.57 eV per formula unit

### TmRu2Si2
Space group I4/mmm (No. 139), 10 atoms in the conventional cell
Cell: a = 4.143 Å, c = 9.390 Å
Tm ×2 at 0.5000 0.5000 0.5000
Si ×4 at 0.0000 0.0000 0.3690
Ru ×4 at 0.5000 0.0000 0.2500
Volume 80.6 Å³ per formula unit, formation energy -4.38 eV per formula unit

---

# Crystal structures (±0.07 eV per atom)

### U2RuSi3
Space group P6/mmm (No. 191), 12 atoms in the conventional cell
Cell: a = 8.140 Å, c = 3.847 Å
U ×1 at 0.0000 0.0000 0.0000; neighbours 12 Si at 3.02 Å, 8 U at 3.85–4.07 Å
U ×3 at 0.5000 0.5000 0.0000; neighbours 4 Ru at 3.04 Å, 8 Si at 3.05 Å, 8 U at 3.85–4.07 Å
Si ×6 at 0.8350 0.1650 0.5000; neighbours 2 Si at 2.33 Å, 1 Ru at 2.37 Å, 6 U at 3.02–3.05 Å
Ru ×2 at 0.6667 0.3333 0.5000; neighbours 3 Si at 2.37 Å, 6 U at 3.04 Å
Volume 110.4 Å³ per formula unit, formation energy -3.44 eV per formula unit

### U2RuSi3
Space group Pmm2 (No. 25), 6 atoms in the conventional cell
Cell: a = 3.704 Å, b = 4.157 Å, c = 7.052 Å
U ×1 at 0.0000 0.5000 0.0038; neighbours 2 Ru at 2.97 Å, 10 Si at 2.99–3.04 Å, 8 U at 3.70–4.16 Å
U ×1 at 0.0000 0.0000 0.4974; neighbours 8 Si at 3.00–3.04 Å, 4 Ru at 3.01 Å, 8 U at 3.70–4.16 Å
Si ×1 at 0.5000 0.0000 0.8320; neighbours 3 Si at 2.33–2.37 Å, 6 U at 3.00–3.04 Å
Si ×1 at 0.5000 0.0000 0.1626; neighbours 1 Si at 2.33 Å, 2 Ru at 2.40 Å, 6 U at 3.00 Å
Si ×1 at 0.5000 0.5000 0.6708; neighbours 2 Si at 2.37 Å, 1 Ru at 2.38 Å, 6 U at 2.99–3.04 Å
Ru ×1 at 0.5000 0.5000 0.3333; neighbours 3 Si at 2.38–2.40 Å, 6 U at 2.97–3.01 Å
Volume 108.6 Å³ per formula unit, formation energy -3.26 eV per formula unit

### URuSi
Space group Pnma (No. 62), 12 atoms in the conventional cell
Cell: a = 7.220 Å, b = 4.114 Å, c = 6.832 Å
U ×4 at 0.4897 0.7500 0.3416; neighbours 7 Ru at 2.93–4.18 Å, 6 Si at 2.93–3.42 Å, 6 U at 2.99–4.11 Å
Si ×4 at 0.3008 0.7500 0.8833; neighbours 4 Ru at 2.44–2.47 Å, 6 U at 2.93–3.42 Å
Ru ×4 at 0.6357 0.7500 0.9332; neighbours 4 Si at 2.44–2.47 Å, 7 U at 2.93–4.18 Å, 2 Ru at 2.98 Å
Volume 50.7 Å³ per formula unit, formation energy -1.97 eV per formula unit

### U4Ru2Si3
Space group Ima2 (No. 46), 36 atoms in the conventional cell
Cell: a = 8.313 Å, b = 10.625 Å, c = 7.560 Å
U ×8 at 0.9968 0.7952 0.7325; neighbours 9 U at 2.72–4.35 Å, 4 Ru at 2.84–3.66 Å, 5 Si at 2.92–3.12 Å
U ×4 at 0.0000 0.5000 0.0166; neighbours 8 U at 2.72–4.23 Å, 4 Ru at 2.80–3.68 Å, 4 Si at 2.92–2.99 Å
U ×4 at 0.5000 0.5000 0.5765; neighbours 6 Si at 2.85–2.95 Å, 4 Ru at 3.15–3.21 Å, 8 U at 3.33–4.23 Å
Si ×4 at 0.7500 0.6777 0.5106; neighbours 2 Ru at 2.41–2.59 Å, 1 Si at 2.55 Å, 6 U at 2.85–2.95 Å
Si ×4 at 0.7500 0.4892 0.3007; neighbours 1 Si at 2.55 Å, 1 Ru at 2.61 Å, 8 U at 2.95–3.12 Å
Si ×4 at 0.7500 0.3911 0.7921; neighbours 3 Ru at 2.41–2.55 Å, 6 U at 2.88–2.92 Å
Ru ×4 at 0.7500 0.6284 0.8457; neighbours 3 Si at 2.41–2.59 Å, 8 U at 2.80–3.66 Å
Ru ×4 at 0.2500 0.7147 0.4930; neighbours 3 Si at 2.41–2.61 Å, 8 U at 2.88–3.68 Å
Volume 166.9 Å³ per formula unit, formation energy -3.71 eV per formula unit